# Crystal structure (calculated, ±0.03 eV/atom)

### Hg5Br2O4
Space group Ibam (No. 72), 44 atoms in the conventional cell
Cell: a = 6.156 Å, b = 11.835 Å, c = 11.600 Å
Hg ×8 at 0.7892 0.3572 0.5000; neighbours 2 O at 2.07 Å, 4 Br at 2.97–3.21 Å
Hg ×8 at 0.0000 0.1626 0.2500; neighbours 4 O at 2.04–2.71 Å, 2 Br at 3.29 Å
Hg ×4 at 0.5000 0.0000 0.7500; neighbours 4 O at 2.27 Å
Br ×8 at 0.7269 0.6066 0.5000; neighbours 6 Hg at 2.97–3.29 Å
O ×16 at 0.6984 0.1456 0.1782; neighbours 4 Hg at 2.04–2.71 Å
Volume 211.3 Å³ per formula unit, formation energy -0.499 eV/atom

---

# Crystal structures (±1.2 kcal/mol per atom)

### SmVSb3
Space group Pbcm (No. 57), 20 atoms in the conventional cell
Cell: a = 10.746 Å, b = 7.345 Å, c = 5.983 Å
Sm ×4 at 0.8502 0.9114 0.2500; neighbours 8 Sb at 2.98–3.26 Å, 2 V at 3.68 Å, 6 Sm at 3.82–4.88 Å
V ×4 at 0.3597 0.7500 0.5000; neighbours 7 Sb at 2.80–3.01 Å, 2 V at 2.99 Å, 2 Sm at 3.68 Å
Sb ×4 at 0.0871 0.7500 0.0000; neighbours 1 V at 2.93 Å, 4 Sm at 2.98–3.18 Å, 4 Sb at 2.99–3.24 Å
Sb ×4 at 0.7342 0.5417 0.2500; neighbours 2 V at 2.80 Å, 3 Sm at 2.99–3.26 Å, 4 Sb at 3.24–3.31 Å
Sb ×4 at 0.5615 0.9137 0.2500; neighbours 4 V at 2.90–3.01 Å, 1 Sm at 3.10 Å, 2 Sb at 3.30 Å
Volume 118.1 Å³ per formula unit, formation energy -51 kcal/mol

---

### TcCuBi
Space group F-43m (No. 216), 12 atoms in the conventional cell
Cell: a = 6.179 Å
Cu ×4 at 0.0000 0.5000 0.5000; neighbours 4 Tc at 2.68 Å, 6 Bi at 3.09 Å
Tc ×4 at 0.7500 0.7500 0.7500; neighbours 4 Bi at 2.68 Å, 4 Cu at 2.68 Å
Bi ×4 at 0.5000 0.5000 0.5000; neighbours 4 Tc at 2.68 Å, 6 Cu at 3.09 Å
Volume 59.0 Å³ per formula unit, formation energy 47 kcal/mol

---

### LiScAu2
Space group Fm-3m (No. 225), 16 atoms in the conventional cell
Cell: a = 6.477 Å
Li ×4 at 0.0000 0.5000 0.0000; neighbours 8 Au at 2.80 Å, 6 Sc at 3.24 Å
Sc ×4 at 0.5000 0.5000 0.0000; neighbours 8 Au at 2.80 Å, 6 Li at 3.24 Å
Au ×8 at 0.2500 0.7500 0.2500; neighbours 4 Sc at 2.80 Å, 4 Li at 2.80 Å, 6 Au at 3.24 Å
Volume 67.9 Å³ per formula unit, formation energy -57 kcal/mol

---

### K3CaV5O15
Space group Cmme (No. 67), 192 atoms in the conventional cell
Cell: a = 15.592 Å, b = 25.815 Å, c = 7.767 Å
K ×8 at 0.1324 0.2500 0.8074; neighbours 8 O at 2.76–3.04 Å
K ×8 at 0.0000 0.4040 0.9371; neighbours 10 O at 2.63–3.40 Å
K ×8 at 0.2500 0.9142 0.5000; neighbours 10 O at 2.65–3.34 Å
Ca ×8 at 0.2500 0.0964 0.0000; neighbours 8 O at 2.36–2.53 Å
V ×8 at 0.0000 0.1539 0.5264; neighbours 4 O at 1.63–1.82 Å
V ×16 at 0.8383 0.3174 0.2252; neighbours 4 O at 1.65–1.79 Å
V ×16 at 0.3892 0.0022 0.7254; neighbours 4 O at 1.64–1.79 Å
O ×8 at 0.0000 0.5919 0.4342; neighbours 1 V at 1.63 Å, 1 K at 2.89 Å
O ×16 at 0.8484 0.0500 0.8168; neighbours 1 V at 1.65 Å, 1 Ca at 2.41 Å, 2 K at 2.80–3.04 Å
O ×16 at 0.2569 0.8443 0.7493; neighbours 1 V at 1.65 Å, 1 Ca at 2.48 Å, 2 K at 2.65–3.02 Å
O ×16 at 0.0964 0.3283 0.4077; neighbours 2 V at 1.77–1.82 Å, 1 K at 3.34 Å
O ×8 at 0.3644 0.0000 0.5000; neighbours 2 V at 1.79 Å, 2 K at 2.84 Å
O ×16 at 0.1240 0.8432 0.9533; neighbours 1 V at 1.65 Å, 1 Ca at 2.53 Å, 2 K at 2.63–3.04 Å
O ×16 at 0.3400 0.0538 0.8002; neighbours 1 V at 1.64 Å, 1 Ca at 2.36 Å, 2 K at 2.84–3.40 Å
O ×8 at 0.0000 0.0071 0.2166; neighbours 2 V at 1.79 Å, 2 K at 2.92–3.16 Å
O ×8 at 0.0000 0.1848 0.7118; neighbours 1 V at 1.65 Å, 3 K at 2.76–2.88 Å
O ×8 at 0.1800 0.7500 0.8175; neighbours 2 V at 1.79 Å, 2 K at 2.93–3.01 Å
Volume 390.8 Å³ per formula unit, formation energy -1406 kcal/mol

---

### Li9Cr3W7O28
Space group Cm (No. 8), 94 atoms in the conventional cell
Cell: a = 11.956 Å, b = 11.785 Å, c = 8.373 Å, β = 90.35 °
Li ×4 at 0.4989 0.8541 0.9047; neighbours 5 O at 1.97–2.25 Å
Li ×4 at 0.3703 0.7133 0.6519; neighbours 5 O at 1.94–2.37 Å
Li ×4 at 0.7767 0.8737 0.3657; neighbours 5 O at 1.96–2.34 Å
Li ×4 at 0.2256 0.8692 0.3546; neighbours 5 O at 1.97–2.23 Å
Li ×2 at 0.6449 0.0000 0.0977; neighbours 5 O at 1.96–2.29 Å
Cr ×4 at 0.6322 0.7441 0.6330; neighbours 6 O at 2.01–2.37 Å
Cr ×2 at 0.3632 0.0000 0.1075; neighbours 6 O at 2.02–2.38 Å
W ×2 at 0.6360 0.0000 0.6455; neighbours 6 O at 1.77–2.18 Å
W ×2 at 0.3564 0.0000 0.6390; neighbours 6 O at 1.78–2.15 Å
W ×4 at 0.4978 0.8565 0.3569; neighbours 6 O at 1.77–2.15 Å
W ×4 at 0.7501 0.7524 0.0019; neighbours 4 O at 1.76–1.80 Å
W ×2 at 0.0054 0.0000 0.5009; neighbours 4 O at 1.76–1.80 Å
O ×2 at 0.6150 0.0000 0.8545; neighbours 1 W at 1.77 Å, 3 Li at 2.07–2.25 Å
O ×2 at 0.3870 0.0000 0.8486; neighbours 1 W at 1.79 Å, 1 Cr at 2.19 Å, 2 Li at 2.23 Å
O ×4 at 0.6286 0.7537 0.8758; neighbours 1 W at 1.79 Å, 1 Li at 1.97 Å, 1 Cr at 2.04 Å
O ×4 at 0.3713 0.7471 0.8829; neighbours 1 W at 1.76 Å, 2 Li at 1.97 Å
O ×4 at 0.5082 0.6252 0.6231; neighbours 1 W at 1.80 Å, 1 Li at 1.96 Å, 1 Cr at 2.04 Å
O ×4 at 0.4963 0.8891 0.6039; neighbours 3 W at 2.10–2.15 Å, 1 Cr at 2.37 Å
O ×4 at 0.7373 0.8767 0.6113; neighbours 1 W at 1.91 Å, 2 Li at 1.94–2.11 Å, 1 Cr at 2.01 Å
O ×4 at 0.2665 0.8808 0.6099; neighbours 1 W at 1.78 Å, 1 Cr at 2.19 Å, 2 Li at 2.19–2.36 Å
O ×4 at 0.6154 0.7626 0.3835; neighbours 1 W at 1.80 Å, 2 Li at 2.05–2.34 Å, 1 Cr at 2.11 Å
O ×4 at 0.3809 0.7662 0.3800; neighbours 1 W at 1.77 Å, 3 Li at 2.07–2.37 Å
O ×2 at 0.6036 0.0000 0.3888; neighbours 3 W at 2.13–2.18 Å
O ×2 at 0.3898 0.0000 0.3890; neighbours 3 W at 2.13 Å, 1 Cr at 2.38 Å
O ×2 at 0.8831 0.0000 0.3831; neighbours 1 W at 1.76 Å, 2 Li at 1.96 Å
O ×2 at 0.1237 0.0000 0.3770; neighbours 1 W at 1.76 Å, 2 Li at 1.97 Å
O ×4 at 0.7461 0.8712 0.1292; neighbours 1 W at 1.76 Å, 2 Li at 1.96–2.01 Å
O ×4 at 0.2500 0.8738 0.1219; neighbours 1 W at 1.80 Å, 1 Li at 1.97 Å, 1 Cr at 2.02 Å
O ×4 at 0.4936 0.8855 0.1438; neighbours 1 W at 1.82 Å, 2 Li at 2.04–2.29 Å, 1 Cr at 2.08 Å
Volume 589.9 Å³ per formula unit, formation energy -2425 kcal/mol

---

### Ce3Rh4Ge4
Space group Immm (No. 71), 22 atoms in the conventional cell
Cell: a = 4.057 Å, b = 4.235 Å, c = 24.990 Å
Ce ×4 at 0.0000 0.5000 0.3552; neighbours 7 Ge at 3.13–3.95 Å, 8 Rh at 3.15–3.39 Å, 6 Ce at 4.06–4.24 Å
Ce ×2 at 0.0000 0.0000 0.5000; neighbours 8 Ge at 3.18 Å, 4 Rh at 3.20 Å, 8 Ce at 4.06–4.24 Å
Ge ×4 at 0.0000 0.5000 0.1973; neighbours 5 Rh at 2.43–2.49 Å, 5 Ce at 3.21–3.95 Å
Ge ×4 at 0.5000 0.5000 0.4505; neighbours 2 Rh at 2.45 Å, 1 Ge at 2.47 Å, 6 Ce at 3.13–3.18 Å
Rh ×4 at 0.0000 0.5000 0.0992; neighbours 3 Ge at 2.45 Å, 6 Ce at 3.15–3.20 Å
Rh ×4 at 0.5000 0.5000 0.2505; neighbours 4 Ge at 2.43–2.49 Å, 4 Rh at 2.93 Å, 4 Ce at 3.31–3.39 Å
Volume 214.7 Å³ per formula unit, formation energy -252 kcal/mol